## Crystal structures of ThGeO4 (calculated, machine-learned potential, ±7 meV/atom)

a) I4_1/a, 75.2 Å³ per formula unit, energy above the lowest 0 meV/atom; a = 5.123 Å, c = 11.467 Å; origin choice 2
   Th (0.000, 0.750, 0.375): 8 O at 2.37–2.45 Å
   Ge (0.500, 0.250, 0.375): 4 O at 1.76 Å
   O (0.649, 0.995, 0.296): 1 Ge at 1.76 Å, 2 Th at 2.37–2.45 Å
b) I4_1/amd, 84.9 Å³ per formula unit, energy above the lowest 8 meV/atom; a = 7.219 Å, c = 6.518 Å; origin choice 2
   Th (0.500, 0.750, 0.875): 8 O at 2.34–2.48 Å
   Ge (0.500, 0.250, 0.625): 4 O at 1.75 Å
   O (0.500, 0.932, 0.198): 1 Ge at 1.75 Å, 2 Th at 2.34–2.48 Å

## Relaxed crystal structures (±0.07 eV per atom)

### Th4SiGe
Space group I422 (No. 97), 12 atoms in the conventional cell
Cell: a = 7.343 Å, c = 6.019 Å
Th ×8 at 0.6641 0.1641 0.7500; neighbours 2 Ge at 3.13 Å, 2 Si at 3.13 Å, 11 Th at 3.41–3.88 Å
Si ×2 at 0.0000 0.0000 0.5000; neighbours 8 Th at 3.13 Å
Ge ×2 at 0.5000 0.5000 0.5000; neighbours 8 Th at 3.13 Å
Volume 162.2 Å³ per formula unit, formation energy -3.95 eV per formula unit

### LiNi2P2O8
Space group P-1 (No. 2), 26 atoms in the conventional cell
Cell: a = 4.649 Å, b = 5.708 Å, c = 9.716 Å, α = 89.10 °, β = 89.23 °, γ = 87.64 °
Li ×1 at 0.0000 0.0000 0.0000; neighbours 6 O at 2.07–2.16 Å
Li ×1 at 0.5000 0.5000 0.5000; neighbours 6 O at 2.01–2.12 Å
Ni ×2 at 0.4685 0.7619 0.7689; neighbours 6 O at 2.01–2.13 Å
Ni ×2 at 0.0338 0.7386 0.2768; neighbours 6 O at 1.86–2.16 Å
P ×2 at 0.4046 0.2627 0.9009; neighbours 4 O at 1.51–1.59 Å
P ×2 at 0.0802 0.2461 0.4132; neighbours 4 O at 1.50–1.60 Å
O ×2 at 0.2592 0.4767 0.8298; neighbours 1 P at 1.53 Å, 2 Ni at 2.01–2.16 Å
O ×2 at 0.2461 0.0598 0.8248; neighbours 1 P at 1.59 Å, 2 Ni at 1.97–2.03 Å, 1 Li at 2.07 Å
O ×2 at 0.7337 0.2467 0.8828; neighbours 1 P at 1.54 Å, 1 Ni at 1.88 Å, 1 Li at 2.16 Å
O ×2 at 0.6742 0.7666 0.9490; neighbours 1 P at 1.51 Å, 1 Ni at 2.01 Å, 1 Li at 2.13 Å
O ×2 at 0.2267 0.0398 0.3365; neighbours 1 P at 1.53 Å, 2 Ni at 2.07–2.10 Å
O ×2 at 0.2338 0.4616 0.3399; neighbours 1 P at 1.60 Å, 2 Ni at 1.90–2.13 Å, 1 Li at 2.02 Å
O ×2 at 0.7587 0.2596 0.4060; neighbours 1 P at 1.50 Å, 1 Li at 2.01 Å, 1 Ni at 2.02 Å
O ×2 at 0.8101 0.7445 0.4373; neighbours 1 P at 1.55 Å, 1 Ni at 1.86 Å, 1 Li at 2.12 Å
Volume 128.8 Å³ per formula unit, formation energy -26.72 eV per formula unit

### La3GaO6
Space group Cmc2_1 (No. 36), 40 atoms in the conventional cell
Cell: a = 9.367 Å, b = 11.776 Å, c = 5.665 Å
La ×8 at 0.1935 0.8932 0.5333; neighbours 7 O at 2.33–2.74 Å
La ×4 at 0.5000 0.1053 0.5709; neighbours 7 O at 2.41–2.60 Å
Ga ×4 at 0.5000 0.3082 0.9953; neighbours 4 O at 1.84–1.87 Å
O ×8 at 0.3410 0.9884 0.7995; neighbours 4 La at 2.33–2.41 Å
O ×8 at 0.3482 0.7598 0.3329; neighbours 1 Ga at 1.87 Å, 3 La at 2.42–2.60 Å
O ×4 at 0.5000 0.4553 0.8710; neighbours 1 Ga at 1.87 Å, 4 La at 2.70–2.74 Å
O ×4 at 0.5000 0.2860 0.3175; neighbours 1 Ga at 1.84 Å, 3 La at 2.52–2.57 Å
Volume 156.2 Å³ per formula unit, formation energy -34.16 eV per formula unit

### Na2AlAuF6
Space group Fm-3m (No. 225), 40 atoms in the conventional cell
Cell: a = 8.346 Å
Na ×8 at 0.7500 0.7500 0.7500
Al ×4 at 0.0000 0.0000 0.0000; neighbours 6 F at 1.79 Å
Au ×4 at 0.5000 0.0000 0.0000; neighbours 6 F at 2.38 Å
F ×24 at 0.7143 0.0000 0.5000; neighbours 1 Al at 1.79 Å, 1 Au at 2.38 Å
Volume 145.4 Å³ per formula unit, formation energy -26.37 eV per formula unit

### NbVNi
Space group Amm2 (No. 38), 24 atoms in the conventional cell
Cell: a = 8.061 Å, b = 4.918 Å, c = 8.465 Å
Nb ×4 at 0.8154 0.5000 0.8259; neighbours 7 Ni at 2.77–2.97 Å, 5 V at 2.86–2.91 Å, 4 Nb at 2.98–2.99 Å
Nb ×4 at 0.6952 0.5000 0.1596; neighbours 5 Ni at 2.79–2.93 Å, 7 V at 2.88–2.94 Å, 4 Nb at 2.99–3.15 Å
V ×2 at 0.0000 0.5000 0.3422; neighbours 6 Ni at 2.39–2.47 Å, 6 Nb at 2.88–2.90 Å
V ×4 at 0.5000 0.2535 0.9132; neighbours 4 V at 2.38–2.52 Å, 2 Ni at 2.52 Å, 6 Nb at 2.88–2.94 Å
V ×2 at 0.5000 0.5000 0.6717; neighbours 4 V at 2.38–2.52 Å, 2 Ni at 2.51 Å, 6 Nb at 2.86–2.92 Å
Ni ×4 at 0.7552 0.5000 0.5008; neighbours 4 V at 2.39–2.52 Å, 2 Ni at 2.47 Å, 6 Nb at 2.79–2.93 Å
Ni ×4 at 0.0000 0.7444 0.0937; neighbours 4 Ni at 2.40–2.51 Å, 2 V at 2.42–2.47 Å, 6 Nb at 2.77–2.97 Å
Volume 42.0 Å³ per formula unit, formation energy -0.52 eV per formula unit

### Li7Ta24O64
Space group P1 (No. 1), 95 atoms in the conventional cell
Cell: a = 7.676 Å, b = 8.876 Å, c = 16.799 Å, α = 89.96 °, β = 89.89 °, γ = 89.97 °
Li: neighbours 4 to 5 O at 1.84–2.48 Å
Ta: neighbours 6 to 7 O at 1.84–2.17 Å
O: neighbours 2 to 3 Ta at 1.84–2.17 Å, 0 to 2 Li at 1.84–2.48 Å
Volume 1144.6 Å³ per formula unit, formation energy -283.41 eV per formula unit

### Be2P2O7
Space group C2/c (No. 15), 132 atoms in the conventional cell
Cell: a = 18.914 Å, b = 8.167 Å, c = 8.857 Å, β = 94.53 °
Be ×8 at 0.4790 0.4014 0.9137; neighbours 4 O at 1.56–1.76 Å
Be ×8 at 0.3654 0.0490 0.8912; neighbours 3 O at 1.50–1.56 Å
Be ×8 at 0.2904 0.7931 0.7639; neighbours 4 O at 1.55–1.88 Å
P ×8 at 0.1059 0.0602 0.8233; neighbours 4 O at 1.50–1.59 Å
P ×8 at 0.2616 0.5209 0.9703; neighbours 4 O at 1.48–1.58 Å
P ×8 at 0.0573 0.5870 0.8564; neighbours 4 O at 1.49–1.59 Å
O ×8 at 0.0389 0.0661 0.9120; neighbours 1 P at 1.54 Å, 2 Be at 1.63–1.76 Å
O ×8 at 0.1646 0.9710 0.9327; neighbours 2 P at 1.58 Å
O ×8 at 0.2924 0.9648 0.9055; neighbours 2 Be at 1.56–1.88 Å, 1 P at 1.56 Å
O ×8 at 0.0757 0.4733 0.9869; neighbours 1 Be at 1.50 Å, 1 P at 1.50 Å
O ×8 at 0.0252 0.7445 0.9033; neighbours 1 P at 1.49 Å, 1 Be at 1.56 Å
O ×8 at 0.4105 0.4486 0.8091; neighbours 1 P at 1.50 Å, 1 Be at 1.58 Å
O ×8 at 0.3665 0.7269 0.7144; neighbours 1 P at 1.50 Å, 1 Be at 1.63 Å
O ×8 at 0.2535 0.3628 0.8842; neighbours 1 P at 1.50 Å, 1 Be at 1.60 Å
O ×8 at 0.3798 0.1115 0.7364; neighbours 1 Be at 1.51 Å, 1 P at 1.51 Å
O ×8 at 0.2577 0.6648 0.8676; neighbours 1 P at 1.48 Å, 1 Be at 1.55 Å
O ×4 at 0.0000 0.4899 0.7500; neighbours 2 P at 1.59 Å
Volume 113.6 Å³ per formula unit, formation energy -29.68 eV per formula unit

### W6PO20
Space group P2_1 (No. 4), 108 atoms in the conventional cell
Cell: a = 6.544 Å, b = 5.276 Å, c = 42.372 Å, β = 90.89 °
P ×2 at 0.3930 0.2278 0.2210; neighbours 4 O at 1.50–1.57 Å
P ×2 at 0.8828 0.7661 0.2755; neighbours 4 O at 1.52–1.54 Å
W ×2 at 0.3683 0.7513 0.1246; neighbours 6 O at 1.79–2.05 Å
W ×2 at 0.5310 0.7619 0.3377; neighbours 6 O at 1.76–2.07 Å
W ×2 at 0.1850 0.2574 0.5130; neighbours 6 O at 1.74–2.21 Å
W ×2 at 0.2109 0.2565 0.2956; neighbours 6 O at 1.78–2.01 Å
W ×2 at 0.6621 0.7427 0.9829; neighbours 6 O at 1.87–1.95 Å
W ×2 at 0.2967 0.2455 0.8021; neighbours 6 O at 1.78–2.07 Å
W ×2 at 0.5415 0.2561 0.4402; neighbours 6 O at 1.75–2.15 Å
W ×2 at 0.0380 0.2377 0.1611; neighbours 6 O at 1.78–2.07 Å
W ×2 at 0.9816 0.2469 0.9469; neighbours 6 O at 1.83–1.98 Å
W ×2 at 0.1749 0.7586 0.4131; neighbours 6 O at 1.74–2.24 Å
W ×2 at 0.6913 0.2385 0.0882; neighbours 6 O at 1.81–2.02 Å
W ×2 at 0.1115 0.7531 0.6317; neighbours 6 O at 1.77–2.08 Å
O ×2 at 0.3416 0.2578 0.4801; neighbours 2 W at 1.74–2.15 Å
O ×2 at 0.6974 0.7593 0.2966; neighbours 1 P at 1.52 Å, 1 W at 2.07 Å
O ×2 at 0.6588 0.4830 0.6897; neighbours 2 W at 1.78–2.05 Å
O ×2 at 0.3298 0.0423 0.4227; neighbours 2 W at 1.85–1.93 Å
O ×2 at 0.0297 0.5487 0.2839; neighbours 1 P at 1.53 Å, 1 W at 2.00 Å
O ×2 at 0.5141 0.4663 0.7802; neighbours 1 P at 1.51 Å, 1 W at 2.07 Å
O ×2 at 0.4609 0.9378 0.7865; neighbours 1 P at 1.50 Å, 1 W at 2.06 Å
O ×2 at 0.5131 0.2433 0.0549; neighbours 2 W at 1.82–1.95 Å
O ×2 at 0.1790 0.2321 0.7590; neighbours 1 P at 1.52 Å, 1 W at 1.97 Å
O ×2 at 0.1816 0.4471 0.9230; neighbours 2 W at 1.81–1.97 Å
O ×2 at 0.1148 0.0286 0.8177; neighbours 2 W at 1.79–2.05 Å
O ×2 at 0.3532 0.7564 0.3684; neighbours 2 W at 1.76–2.24 Å
O ×2 at 0.5265 0.4527 0.9970; neighbours 2 W at 1.87 Å
O ×2 at 0.4538 0.0379 0.8932; neighbours 2 W at 1.79–2.01 Å
O ×2 at 0.8165 0.2440 0.9080; neighbours 2 W at 1.82–1.96 Å
O ×2 at 0.7995 0.0355 0.9664; neighbours 2 W at 1.84–1.92 Å
O ×2 at 0.1936 0.2447 0.2025; neighbours 1 P at 1.51 Å, 1 W at 2.02 Å
O ×2 at 0.0084 0.5236 0.7214; neighbours 1 P at 1.54 Å, 1 W at 2.01 Å
O ×2 at 0.5119 0.5442 0.8868; neighbours 2 W at 1.80–2.00 Å
O ×2 at 0.3062 0.7579 0.5934; neighbours 2 W at 1.75–2.08 Å
O ×2 at 0.6987 0.4728 0.4657; neighbours 2 W at 1.87–1.90 Å
O ×2 at 0.1630 0.9482 0.1503; neighbours 2 W at 1.80–2.03 Å
O ×2 at 0.4710 0.2448 0.8359; neighbours 2 W at 1.82–1.96 Å
O ×2 at 0.0125 0.7563 0.4451; neighbours 2 W at 1.74–2.21 Å
O ×2 at 0.1242 0.9495 0.9293; neighbours 2 W at 1.81–1.98 Å
O ×2 at 0.6536 0.9721 0.4603; neighbours 2 W at 1.87–1.91 Å
O ×2 at 0.2859 0.0407 0.6456; neighbours 2 W at 1.81–1.98 Å
O ×2 at 0.0018 0.4690 0.6139; neighbours 2 W at 1.82–1.96 Å
O ×2 at 0.8377 0.0258 0.1875; neighbours 2 W at 1.78–2.07 Å
O ×2 at 0.3800 0.4752 0.3149; neighbours 2 W at 1.79–2.04 Å
O ×2 at 0.0231 0.5422 0.5027; neighbours 2 W at 1.89 Å
O ×2 at 0.1484 0.7437 0.8706; neighbours 2 W at 1.80–2.02 Å
O ×2 at 0.3764 0.5422 0.4279; neighbours 2 W at 1.85–1.92 Å
O ×2 at 0.6683 0.7698 0.7436; neighbours 1 P at 1.57 Å, 1 W at 1.85 Å
O ×2 at 0.0470 0.4708 0.3913; neighbours 2 W at 1.82–1.96 Å
O ×2 at 0.0348 0.2539 0.3334; neighbours 2 W at 1.77–1.99 Å
O ×2 at 0.2160 0.4526 0.1442; neighbours 2 W at 1.78–2.05 Å
O ×2 at 0.3326 0.5472 0.6504; neighbours 2 W at 1.82–1.97 Å
O ×2 at 0.1459 0.0364 0.0398; neighbours 2 W at 1.83–1.93 Å
O ×2 at 0.8376 0.7436 0.0186; neighbours 2 W at 1.86–1.89 Å
Volume 365.7 Å³ per formula unit, formation energy -60.29 eV per formula unit